Relaxed crystal structures (calculated, ±0.05 eV/atom)

ZnCdSe2
Space group P3m1 (No. 156), 4 atoms in the conventional cell
Cell: a = 4.129 Å, c = 6.815 Å
Zn ×1 at 0.3333 0.6667 0.0013; neighbours 4 Se at 2.45–2.50 Å
Cd ×1 at 0.0000 0.0000 0.4942; neighbours 4 Se at 2.59–2.62 Å
Se ×1 at 0.0000 0.0000 0.1102; neighbours 3 Zn at 2.50 Å, 1 Cd at 2.62 Å
Se ×1 at 0.3333 0.6667 0.6423; neighbours 1 Zn at 2.45 Å, 3 Cd at 2.59 Å
Volume 100.6 Å³ per formula unit, formation energy -0.814 eV/atom
Same arrangement of atoms: AgInS2, AlGaN2, CuInSe2

ZnCdSe2
Space group P-4m2 (No. 115), 4 atoms in the conventional cell
Cell: a = 4.119 Å, c = 5.910 Å
Zn ×1 at 0.0000 0.0000 0.0000; neighbours 4 Se at 2.46 Å
Cd ×1 at 0.5000 0.5000 0.5000; neighbours 4 Se at 2.61 Å
Se ×2 at 0.5000 0.0000 0.2287; neighbours 2 Zn at 2.46 Å, 2 Cd at 2.61 Å
Volume 100.3 Å³ per formula unit, formation energy -0.826 eV/atom
Same arrangement of atoms: BC2N, In2AsTe, InGaSb2, CdSnAs2

Sm3Cd
Space group I4/mmm (No. 139), 8 atoms in the conventional cell
Cell: a = 4.784 Å, c = 9.921 Å
Sm ×4 at 0.5000 0.0000 0.7500; neighbours 12 Sm at 3.38–4.78 Å, 4 Cd at 3.45 Å
Sm ×2 at 0.5000 0.5000 0.0000; neighbours 4 Cd at 3.38 Å, 12 Sm at 3.45–4.78 Å
Cd ×2 at 0.0000 0.0000 0.0000; neighbours 12 Sm at 3.38–3.45 Å
Volume 113.5 Å³ per formula unit, formation energy -0.124 eV/atom
Same arrangement of atoms: Hf3Ge, LiTb3

SmCd11
Space group Pm-3m (No. 221), 36 atoms in the conventional cell
Cell: a = 9.254 Å
Sm ×3 at 0.5000 0.0000 0.0000; neighbours 20 Cd at 3.48–3.78 Å
Cd ×1 at 0.5000 0.5000 0.5000; neighbours 12 Cd at 3.06 Å
Cd ×8 at 0.1571 0.1571 0.8429; neighbours 9 Cd at 2.86–3.48 Å, 3 Sm at 3.78 Å
Cd ×12 at 0.0000 0.3450 0.6550; neighbours 8 Cd at 2.86–2.94 Å, 2 Sm at 3.50 Å
Cd ×12 at 0.5000 0.2659 0.7341; neighbours 11 Cd at 2.94–3.48 Å, 1 Sm at 3.48 Å
Volume 264.2 Å³ per formula unit, formation energy -0.160 eV/atom
Same arrangement of atoms: NdCd11, LaCd11, CeCd11, PuCd11

Sm13Cd58
Space group P6_3/mmc (No. 194), 142 atoms in the conventional cell
Cell: a = 15.632 Å, c = 15.327 Å
Sm ×12 at 0.2061 0.7939 0.0523; neighbours 18 Cd at 3.32–4.16 Å
Sm ×6 at 0.7468 0.8734 0.7500; neighbours 17 Cd at 3.25–4.20 Å, 2 Sm at 4.88 Å
Sm ×6 at 0.5440 0.4560 0.2500; neighbours 17 Cd at 3.26–4.01 Å, 2 Sm at 4.88 Å
Sm ×2 at 0.0000 0.0000 0.5000; neighbours 14 Cd at 3.11–3.83 Å
Cd ×12 at 0.0952 0.1903 0.1564; neighbours 6 Cd at 2.86–3.14 Å, 4 Sm at 3.40–3.52 Å
Cd ×12 at 0.1986 0.1986 0.5000; neighbours 6 Cd at 2.84–3.11 Å, 5 Sm at 3.11–4.20 Å
Cd ×24 at 0.9648 0.3297 0.1016; neighbours 7 Cd at 2.81–3.36 Å, 4 Sm at 3.36–3.57 Å
Cd ×12 at 0.3995 0.7990 0.5519; neighbours 10 Cd at 2.84–3.53 Å, 3 Sm at 3.38–3.40 Å
Cd ×12 at 0.1219 0.5610 0.1461; neighbours 10 Cd at 2.78–3.27 Å, 3 Sm at 3.26–3.50 Å
Cd ×6 at 0.2686 0.5371 0.2500; neighbours 10 Cd at 2.82–3.04 Å, 2 Sm at 3.47 Å
Cd ×12 at 0.7650 0.2350 0.3415; neighbours 6 Cd at 2.81–3.01 Å, 4 Sm at 3.25–3.35 Å
Cd ×12 at 0.6376 0.7204 0.2500; neighbours 8 Cd at 2.81–3.26 Å, 4 Sm at 3.46–3.63 Å
Cd ×4 at 0.3333 0.6667 0.0954; neighbours 9 Cd at 2.88–2.97 Å, 3 Sm at 3.51 Å
Cd ×2 at 0.6667 0.3333 0.2500; neighbours 12 Cd at 3.01–3.53 Å, 3 Sm at 3.32 Å
Cd ×6 at 0.0000 0.5000 0.0000; neighbours 8 Cd at 2.78–2.89 Å, 6 Sm at 4.01–4.16 Å
Cd ×2 at 0.0000 0.0000 0.7500; neighbours 6 Cd at 2.95 Å, 5 Sm at 3.43–3.83 Å
Volume 1621.8 Å³ per formula unit, formation energy -0.274 eV/atom
Same arrangement of atoms: Pr13Cd58, Nd13Cd58

SmCd6
Space group Immm (No. 71), 168 atoms in the conventional cell
Cell: a = 15.435 Å, b = 15.459 Å, c = 15.692 Å
Sm ×8 at 0.2993 0.0000 0.1914; neighbours 17 Cd at 3.30–3.64 Å
Sm ×8 at 0.0000 0.8098 0.6965; neighbours 16 Cd at 3.26–3.60 Å
Sm ×8 at 0.8151 0.2984 0.0000; neighbours 16 Cd at 3.23–3.65 Å
Cd ×8 at 0.5955 0.5000 0.7598; neighbours 7 Cd at 2.73–3.08 Å, 3 Sm at 3.32–3.36 Å
Cd ×8 at 0.5000 0.2761 0.4097; neighbours 6 Cd at 2.83–3.12 Å, 3 Sm at 3.39 Å
Cd ×8 at 0.2624 0.5938 0.5000; neighbours 8 Cd at 2.90–3.02 Å, 3 Sm at 3.27–3.47 Å
Cd ×8 at 0.8479 0.5000 0.9049; neighbours 9 Cd at 2.80–3.15 Å, 3 Sm at 3.43–3.49 Å
Cd ×8 at 0.5000 0.0952 0.1527; neighbours 9 Cd at 2.80–3.17 Å, 3 Sm at 3.39–3.48 Å
Cd ×8 at 0.0981 0.8442 0.5000; neighbours 9 Cd at 2.81–3.16 Å, 3 Sm at 3.42–3.48 Å
Cd ×16 at 0.6612 0.6611 0.6643; neighbours 7 Cd at 2.91–3.08 Å, 3 Sm at 3.31–3.36 Å
Cd ×16 at 0.7051 0.6223 0.8434; neighbours 7 Cd at 2.86–3.11 Å, 3 Sm at 3.23–3.39 Å
Cd ×16 at 0.6127 0.1601 0.3007; neighbours 8 Cd at 2.92–3.48 Å, 3 Sm at 3.30–3.38 Å
Cd ×16 at 0.1593 0.6979 0.3832; neighbours 7 Cd at 2.91–3.07 Å, 3 Sm at 3.26–3.40 Å
Cd ×4 at 0.0000 0.0000 0.4127; neighbours 9 Cd at 2.74–3.26 Å, 2 Sm at 3.40 Å
Cd ×4 at 0.0000 0.5962 0.0000; neighbours 9 Cd at 2.97–3.37 Å, 2 Sm at 3.29 Å
Cd ×4 at 0.0953 0.5000 0.5000; neighbours 9 Cd at 2.94–3.28 Å, 2 Sm at 3.42 Å
Cd ×4 at 0.6916 0.5000 0.0000; neighbours 10 Cd at 2.81–3.26 Å, 2 Sm at 3.65 Å
Cd ×4 at 0.5000 0.0000 0.3076; neighbours 10 Cd at 2.80–3.37 Å, 2 Sm at 3.59 Å
Cd ×4 at 0.0000 0.6893 0.5000; neighbours 10 Cd at 2.80–3.28 Å, 2 Sm at 3.60 Å
Cd ×8 at 0.0895 0.0000 0.0861; neighbours 7 Cd at 2.70–3.02 Å, 1 Sm at 3.64 Å
Volume 156.0 Å³ per formula unit, formation energy -0.236 eV/atom

Sm11Cd45
Space group F-43m (No. 216), 448 atoms in the conventional cell
Cell: a = 21.563 Å
Sm ×16 at 0.1614 0.6614 0.3386
Sm ×16 at 0.4065 0.9065 0.5935
Sm ×48 at 0.9860 0.6740 0.1740
Sm ×4 at 0.7500 0.7500 0.2500
Sm ×4 at 0.0000 0.0000 0.5000
Cd ×48 at 0.4377 0.9377 0.7365
Cd ×24 at 0.7500 0.7500 0.5891
Cd ×48 at 0.8273 0.5123 0.6727
Cd ×16 at 0.9165 0.5835 0.0835
Cd ×24 at 0.5000 0.0000 0.8428
Cd ×16 at 0.9125 0.5875 0.9125
Cd ×48 at 0.7640 0.9159 0.5841
Cd ×48 at 0.1405 0.5456 0.4544
Cd ×16 at 0.8358 0.6642 0.1642
Cd ×16 at 0.8301 0.8301 0.6699
Cd ×48 at 0.7039 0.8904 0.2961
Cd ×4 at 0.7500 0.7500 0.7500
Cd ×4 at 0.5000 0.0000 0.5000
Volume 1253.3 Å³ per formula unit, formation energy -0.300 eV/atom
Same arrangement of atoms: Lu11Cd45, Tb11Cd45, La11Hg45, Pr11Hg45

Sm2CdTl
Space group Fm-3m (No. 225), 16 atoms in the conventional cell
Cell: a = 7.583 Å
Sm ×8 at 0.2500 0.2500 0.2500; neighbours 4 Cd at 3.28 Å, 4 Tl at 3.28 Å, 6 Sm at 3.79 Å
Tl ×4 at 0.5000 0.0000 0.5000; neighbours 8 Sm at 3.28 Å
Cd ×4 at 0.0000 0.5000 0.0000; neighbours 8 Sm at 3.28 Å
Volume 109.0 Å³ per formula unit, formation energy -0.478 eV/atom
Same arrangement of atoms: LiCa2Ge, LiTm2Co, Pm2AgZn, Ho2ZnAl

---

### SmCdTl
Space group P6_3mc (No. 186), 6 atoms in the conventional cell
Cell: a = 4.850 Å, c = 7.469 Å
Sm ×2; neighbours 6 Cd at 3.22–3.53 Å, 6 Tl at 3.22–3.53 Å, 8 Sm at 3.73–4.85 Å
Tl ×2; neighbours 4 Cd at 2.86–3.16 Å, 6 Sm at 3.22–3.53 Å
Cd ×2; neighbours 4 Tl at 2.86–3.16 Å, 6 Sm at 3.22–3.53 Å
Volume 76.1 Å³ per formula unit, formation energy -0.504 eV/atom
Same arrangement of atoms: PrAgSn, CeZnTl, UAuSn, YAuGe

---

### YbSmCd2
Space group Fm-3m (No. 225), 16 atoms in the conventional cell
Cell: a = 7.536 Å
Yb ×4; neighbours 8 Cd at 3.26 Å, 6 Sm at 3.77 Å
Sm ×4; neighbours 8 Cd at 3.26 Å, 6 Yb at 3.77 Å
Cd ×8; neighbours 4 Sm at 3.26 Å, 4 Yb at 3.26 Å
Volume 107.0 Å³ per formula unit, formation energy -0.356 eV/atom
Same arrangement of atoms: CeEuZn2, CePrHg2, LaYZn2, Mg2DyLu

---

### SmZn2Cd
Space group Fm-3m (No. 225), 16 atoms in the conventional cell
Cell: a = 6.801 Å
Sm ×4; neighbours 8 Zn at 2.95 Å, 6 Cd at 3.40 Å, 12 Sm at 4.81 Å
Zn ×8; neighbours 4 Cd at 2.95 Å, 4 Sm at 2.95 Å
Cd ×4; neighbours 8 Zn at 2.95 Å, 6 Sm at 3.40 Å
Volume 78.7 Å³ per formula unit, formation energy -0.349 eV/atom
Same arrangement of atoms: MgGdZn2, AcAu2Cd

---

### CdSn
Space group P-6m2 (No. 187), 2 atoms in the conventional cell
Cell: a = 3.236 Å, c = 5.364 Å
Cd ×1; neighbours 6 Cd at 3.24 Å, 6 Sn at 3.27 Å
Sn ×1; neighbours 6 Sn at 3.24 Å, 6 Cd at 3.27 Å
Volume 48.6 Å³ per formula unit, formation energy 0.097 eV/atom
Same arrangement of atoms: CeEr, ErZr, NdZr, LiIr

---

### CdSn3
Space group I4/mmm (No. 139), 8 atoms in the conventional cell
Cell: a = 4.541 Å, c = 9.847 Å
Cd ×2; neighbours 12 Sn at 3.21–3.35 Å
Sn ×4; neighbours 8 Sn at 3.21–3.35 Å, 4 Cd at 3.35 Å
Sn ×2; neighbours 4 Cd at 3.21 Å, 8 Sn at 3.35 Å
Volume 101.5 Å³ per formula unit, formation energy 0.091 eV/atom
Same arrangement of atoms: ScSn3, IrZn3, K3Y, VPt3

---

### CdSnTe2
Space group R-3m (No. 166), 12 atoms in the conventional cell
Cell: a = 4.363 Å, c = 21.083 Å
Cd ×3; neighbours 6 Te at 3.02 Å
Sn ×3; neighbours 6 Te at 3.12 Å
Te ×6; neighbours 3 Cd at 3.02 Å, 3 Sn at 3.12 Å
Volume 115.9 Å³ per formula unit, formation energy -0.343 eV/atom
Same arrangement of atoms: LiCoO2, NbVN2, TiVN2, CeNdS2

---

### CdTl2SnTe4
Space group I-42m (No. 121), 16 atoms in the conventional cell
Cell: a = 8.387 Å, c = 7.167 Å
Tl ×4; neighbours 4 Te at 3.52 Å, 2 Tl at 3.58 Å
Cd ×2; neighbours 4 Te at 2.85 Å
Sn ×2; neighbours 4 Te at 2.77 Å
Te ×8; neighbours 1 Sn at 2.77 Å, 1 Cd at 2.85 Å, 2 Tl at 3.52 Å
Volume 252.1 Å³ per formula unit, formation energy -0.351 eV/atom
Same arrangement of atoms: MnTl2GeTe4, HgTl2GeTe4, HgTl2SnTe4

---

### Yb2CdSn
Space group Fm-3m (No. 225), 16 atoms in the conventional cell
Cell: a = 7.561 Å
Yb ×8; neighbours 4 Cd at 3.27 Å, 4 Sn at 3.27 Å, 6 Yb at 3.78 Å
Cd ×4; neighbours 8 Yb at 3.27 Å
Sn ×4; neighbours 8 Yb at 3.27 Å
Volume 108.1 Å³ per formula unit, formation energy -0.585 eV/atom
Same arrangement of atoms: Dy2AgZn, LiLu2Au, Sm2IrAu, Lu2HgIn